Crystal structures (calculated, from a machine-learned potential, ±1.2 kcal/mol per atom)

### NaAgO2
Space group C2/m (No. 12), 8 atoms in the conventional cell
Cell: a = 6.343 Å, b = 2.962 Å, c = 6.236 Å, β = 119.99 °
Na ×2 at 0.5000 0.5000 0.5000; neighbours 6 O at 2.38 Å
Ag ×2 at 0.5000 0.5000 0.0000; neighbours 4 O at 2.00 Å
O ×4 at 0.4306 0.0000 0.7581; neighbours 2 Ag at 2.00 Å, 3 Na at 2.38 Å
Volume 50.7 Å³ per formula unit, formation energy -70 kcal/mol

### NaTl
Space group Cmce (No. 64), 48 atoms in the conventional cell
Cell: a = 13.444 Å, b = 13.623 Å, c = 7.436 Å
Na ×8 at 0.7500 0.7929 0.7500; neighbours 4 Tl at 3.16–3.34 Å, 8 Na at 3.55–4.13 Å
Na ×8 at 0.1702 0.0000 0.5000; neighbours 6 Tl at 3.16–3.38 Å, 4 Na at 3.55–3.68 Å
Na ×8 at 0.5000 0.2924 0.4277; neighbours 6 Tl at 3.22–3.35 Å, 8 Na at 3.68–4.13 Å
Tl ×16 at 0.3705 0.1112 0.6008; neighbours 4 Tl at 3.09–3.48 Å, 6 Na at 3.16–3.38 Å
Tl ×8 at 0.5000 0.9376 0.7303; neighbours 4 Tl at 3.09 Å, 4 Na at 3.16–3.35 Å
Volume 56.7 Å³ per formula unit, formation energy -6 kcal/mol